Crystal structures (calculated, from a machine-learned potential, ±0.05 eV/atom)

Co3TiO8
Space group C2 (No. 5), 96 atoms in the conventional cell
Cell: a = 7.402 Å, b = 7.369 Å, c = 17.622 Å, β = 90.37 °
Ti ×4 at 0.8855 0.1252 0.0651; neighbours 6 O at 1.85–2.01 Å, 2 Ti at 2.86–2.90 Å
Ti ×4 at 0.8580 0.3747 0.1916; neighbours 6 O at 1.84–2.02 Å, 1 Ti at 2.90 Å
Co ×4 at 0.6355 0.3683 0.8087; neighbours 6 O at 1.79–1.89 Å
Co ×4 at 0.3801 0.3768 0.6839; neighbours 6 O at 1.83–1.91 Å
Co ×4 at 0.8823 0.6295 0.0624; neighbours 6 O at 1.79–1.89 Å
Co ×4 at 0.1230 0.1261 0.4385; neighbours 6 O at 1.84–1.89 Å
Co ×4 at 0.8745 0.3741 0.6845; neighbours 6 O at 1.84–1.90 Å
Co ×4 at 0.8749 0.6242 0.5616; neighbours 6 O at 1.85–1.89 Å
O ×4 at 0.8686 0.3753 0.5801; neighbours 3 Co at 1.84–1.87 Å
O ×4 at 0.8741 0.1310 0.4573; neighbours 3 Co at 1.84–1.87 Å
O ×4 at 0.6191 0.1381 0.0429; neighbours 2 Co at 1.79–1.86 Å, 1 Ti at 2.01 Å
O ×4 at 0.6273 0.3618 0.7041; neighbours 3 Co at 1.84–1.87 Å
O ×4 at 0.8876 0.1250 0.6657; neighbours 3 Co at 1.84–1.87 Å
O ×4 at 0.6160 0.3748 0.4201; neighbours 3 Co at 1.83–1.88 Å
O ×4 at 0.6377 0.6205 0.8261; neighbours 1 Co at 1.88 Å, 2 Ti at 1.90–1.93 Å
O ×4 at 0.6304 0.6067 0.0461; neighbours 2 Ti at 1.85–1.97 Å, 1 Co at 1.89 Å
O ×4 at 0.6330 0.1252 0.3336; neighbours 3 Co at 1.85–1.88 Å
O ×4 at 0.8726 0.3883 0.2989; neighbours 2 Co at 1.90 Å, 1 Ti at 1.90 Å
O ×4 at 0.8850 0.3773 0.0800; neighbours 2 Ti at 1.88–1.98 Å, 1 Co at 1.89 Å
O ×4 at 0.8906 0.6291 0.1697; neighbours 2 Co at 1.81–1.89 Å, 1 Ti at 1.93 Å
O ×4 at 0.6483 0.3686 0.9158; neighbours 2 Co at 1.82–1.89 Å, 1 Ti at 1.94 Å
O ×4 at 0.1255 0.6195 0.5433; neighbours 3 Co at 1.85–1.89 Å
O ×4 at 0.1269 0.3652 0.2105; neighbours 2 Co at 1.79–1.85 Å, 1 Ti at 2.02 Å
O ×4 at 0.6127 0.3876 0.2076; neighbours 1 Ti at 1.84 Å, 2 Co at 1.86–1.91 Å
Volume 120.2 Å³ per formula unit, formation energy -1.378 eV/atom

LiHfPt2
Space group Fm-3m (No. 225), 16 atoms in the conventional cell
Cell: a = 6.301 Å
Li ×4 at 0.5000 0.5000 0.5000; neighbours 8 Pt at 2.73 Å, 6 Hf at 3.15 Å
Hf ×4 at 0.5000 0.0000 0.5000; neighbours 8 Pt at 2.73 Å, 6 Li at 3.15 Å
Pt ×8 at 0.2500 0.2500 0.7500; neighbours 4 Hf at 2.73 Å, 4 Li at 2.73 Å, 6 Pt at 3.15 Å
Volume 62.6 Å³ per formula unit, formation energy -0.867 eV/atom
Same arrangement of atoms: HfZrRu2, LiRh2Sb, Tm2OsCu, Er2RuPd

Fe5HO8
Space group P6_3mc (No. 186), 28 atoms in the conventional cell
Cell: a = 5.884 Å, c = 9.160 Å
Fe ×6 at 0.8336 0.6672 0.6347; neighbours 6 O at 1.94–2.06 Å
Fe ×2 at 0.6667 0.3333 0.3405; neighbours 6 O at 1.95–2.12 Å
Fe ×2 at 0.6667 0.3333 0.9560; neighbours 4 O at 1.89 Å
H ×2 at 0.0000 0.0000 0.4053; neighbours 1 O at 0.97 Å
O ×2 at 0.0000 0.0000 0.0113; neighbours 1 H at 0.97 Å, 3 Fe at 2.04 Å
O ×2 at 0.6667 0.3333 0.7484; neighbours 4 Fe at 1.90–1.99 Å
O ×6 at 0.8336 0.6672 0.2369; neighbours 3 Fe at 1.94 Å
O ×6 at 0.4852 0.9703 0.9980; neighbours 4 Fe at 1.89–2.12 Å
Volume 137.3 Å³ per formula unit, formation energy -1.640 eV/atom
Same arrangement of atoms: Al5HO8

CrVO3
Space group P1 (No. 1), 20 atoms in the conventional cell
Cell: a = 4.951 Å, b = 5.300 Å, c = 8.604 Å, α = 81.70 °, β = 77.35 °, γ = 63.88 °
V ×1 at 0.1166 0.7254 0.9173; neighbours 6 O at 1.95–2.08 Å
V ×1 at 0.4275 0.9224 0.2325; neighbours 6 O at 1.95–2.11 Å
V ×1 at 0.5840 0.0694 0.7639; neighbours 6 O at 1.95–2.07 Å
V ×1 at 0.3948 0.7637 0.5770; neighbours 6 O at 1.96–2.10 Å
Cr ×1 at 0.6081 0.2402 0.4173; neighbours 6 O at 1.95–2.07 Å
Cr ×1 at 0.9312 0.4114 0.7357; neighbours 6 O at 1.97–2.05 Å
Cr ×1 at 0.0710 0.5864 0.2604; neighbours 6 O at 1.93–2.08 Å
Cr ×1 at 0.8927 0.2600 0.0816; neighbours 6 O at 1.98–2.05 Å
O ×1 at 0.9897 0.2458 0.2995; neighbours 3 Cr at 1.95–2.02 Å, 1 V at 2.11 Å
O ×1 at 0.5094 0.7320 0.8011; neighbours 3 V at 1.95–2.09 Å, 1 Cr at 2.05 Å
O ×1 at 0.3016 0.1589 0.5996; neighbours 2 V at 1.97–2.07 Å, 2 Cr at 1.97–2.07 Å
O ×1 at 0.2013 0.3340 0.9016; neighbours 2 V at 1.95–2.03 Å, 2 Cr at 2.04 Å
O ×1 at 0.1764 0.8580 0.1061; neighbours 2 Cr at 1.98 Å, 2 V at 1.98 Å
O ×1 at 0.6781 0.3559 0.6071; neighbours 2 Cr at 1.97 Å, 2 V at 2.01–2.02 Å
O ×1 at 0.3291 0.6423 0.3895; neighbours 2 V at 1.96–2.01 Å, 2 Cr at 1.98–2.00 Å
O ×1 at 0.8280 0.1366 0.8895; neighbours 2 V at 1.95–2.03 Å, 2 Cr at 1.98 Å
O ×1 at 0.7971 0.6592 0.0991; neighbours 2 Cr at 1.98–2.03 Å, 2 V at 1.98–2.08 Å
O ×1 at 0.7126 0.8389 0.3946; neighbours 2 Cr at 1.93–1.98 Å, 2 V at 2.07–2.10 Å
O ×1 at 0.5000 0.2616 0.1975; neighbours 1 V at 1.95 Å, 3 Cr at 1.98–2.08 Å
O ×1 at 0.0112 0.7513 0.6953; neighbours 3 V at 1.97–2.07 Å, 1 Cr at 1.98 Å
Volume 49.4 Å³ per formula unit, formation energy -2.335 eV/atom

AgYbSe2
Space group P2_12_12_1 (No. 19), 16 atoms in the conventional cell
Cell: a = 4.138 Å, b = 6.743 Å, c = 13.524 Å
Yb ×4 at 0.2753 0.2086 0.6286; neighbours 6 Se at 2.80–2.82 Å
Ag ×4 at 0.5055 0.2075 0.8760; neighbours 4 Se at 2.69 Å
Se ×4 at 0.7762 0.4128 0.7265; neighbours 2 Ag at 2.69 Å, 3 Yb at 2.80–2.82 Å
Se ×4 at 0.7707 0.0138 0.5269; neighbours 2 Ag at 2.69 Å, 3 Yb at 2.80–2.82 Å
Volume 94.3 Å³ per formula unit, formation energy -1.236 eV/atom

Na6La4Nb4Si7S5O48
Space group P1 (No. 1), 222 atoms in the conventional cell
Cell: a = 8.985 Å, b = 15.510 Å, c = 22.866 Å, α = 89.88 °, β = 89.95 °, γ = 89.91 °
Na: neighbours 5 to 8 O at 2.22–3.04 Å
La: neighbours 7 to 8 O at 2.17–3.37 Å
Nb: neighbours 6 O at 1.82–2.29 Å
Si: neighbours 4 O at 1.57–1.72 Å
S: neighbours 4 O at 1.44–1.52 Å
O: neighbours 0 to 1 S at 1.44–1.52 Å, 0 to 1 Nb at 1.82–2.29 Å, 0 to 2 Na at 2.22–3.04 Å, 0 to 1 Si at 1.57–1.72 Å, 0 to 2 La at 2.17–3.37 Å
Volume 1062.1 Å³ per formula unit, formation energy -2.656 eV/atom